# Relaxed crystal structure (computed, ±0.7 kcal/mol per atom)

Mn7SbP12O48
Space group P1 (No. 1), 68 atoms in the conventional cell
Cell: a = 8.224 Å, b = 8.315 Å, c = 11.466 Å, α = 89.39 °, β = 88.87 °, γ = 89.02 °
Mn: neighbours 6 O at 1.82–1.95 Å
Sb: neighbours 6 O at 1.93–1.95 Å
P: neighbours 4 O at 1.49–1.56 Å
O: neighbours 1 P at 1.49–1.56 Å, 0 to 1 Mn at 1.82–1.95 Å, 0 to 1 Sb at 1.93–1.95 Å
Volume 783.8 Å³ per formula unit, formation energy -3198 kcal/mol